# Relaxed crystal structures (computed, ±0.05 eV per atom)

NbHPO5
Space group C2/c (No. 15), 32 atoms in the conventional cell
Cell: a = 7.487 Å, b = 7.398 Å, c = 7.471 Å, β = 118.40 °
Nb ×4; neighbours 6 O at 1.99–2.08 Å
P ×4; neighbours 4 O at 1.52 Å
H ×4; neighbours 1 O at 0.97 Å
O ×4; neighbours 1 H at 0.97 Å, 2 Nb at 2.08 Å
O ×8; neighbours 1 P at 1.52 Å, 1 Nb at 2.04 Å
O ×8; neighbours 1 P at 1.54 Å, 1 Nb at 1.99 Å
Volume 91.0 Å³ per formula unit, formation energy -18.73 eV per formula unit

Ca2RuN2
Space group I4/mmm (No. 139), 10 atoms in the conventional cell
Cell: a = 3.603 Å, c = 12.229 Å
Ca ×4; neighbours 5 N at 2.48–2.55 Å
Ru ×2; neighbours 2 N at 1.84 Å
N ×4; neighbours 1 Ru at 1.84 Å, 5 Ca at 2.48–2.55 Å
Volume 79.4 Å³ per formula unit, formation energy -2.71 eV per formula unit
Same arrangement of atoms: Sr2RuN2, Li2PdH2, Sr2CuN2, Na2PdH2

CaMn5O7
Space group P2_1/m (No. 11), 26 atoms in the conventional cell
Cell: a = 3.107 Å, b = 18.115 Å, c = 5.262 Å, β = 103.79 °
Ca ×2; neighbours 8 O at 2.21–2.90 Å
Mn ×2; neighbours 6 O at 2.11–2.23 Å
Mn ×4; neighbours 6 O at 1.87–2.39 Å
Mn ×4; neighbours 6 O at 1.96–2.55 Å
O ×2; neighbours 2 Mn at 1.96 Å, 2 Ca at 2.21–2.25 Å
O ×4; neighbours 6 Mn at 2.00–2.55 Å
O ×4; neighbours 3 Mn at 1.87–2.18 Å, 2 Ca at 2.41–2.58 Å
O ×4; neighbours 5 Mn at 1.95–2.28 Å, 1 Ca at 2.90 Å
Volume 143.8 Å³ per formula unit, formation energy -29.06 eV per formula unit

K3FeO3
Space group C2/m (No. 12), 28 atoms in the conventional cell
Cell: a = 7.121 Å, b = 11.023 Å, c = 6.431 Å, β = 101.97 °
K ×4; neighbours 5 O at 2.52–2.84 Å
K ×4; neighbours 6 O at 2.69–2.96 Å
K ×4; neighbours 6 O at 2.71–3.19 Å
Fe ×4; neighbours 4 O at 1.84–1.95 Å
O ×8; neighbours 1 Fe at 1.84 Å, 6 K at 2.69–2.88 Å
O ×4; neighbours 2 Fe at 1.94 Å, 5 K at 2.52–3.19 Å
Volume 123.5 Å³ per formula unit, formation energy -11.60 eV per formula unit

Mg14ZrFe
Space group Amm2 (No. 38), 32 atoms in the conventional cell
Cell: a = 10.075 Å, b = 6.178 Å, c = 11.110 Å
Mg ×2; neighbours 12 Mg at 3.09–3.20 Å
Mg ×2; neighbours 12 Mg at 3.09–3.21 Å
Mg ×4; neighbours 8 Mg at 3.00–3.18 Å, 2 Fe at 3.05–3.31 Å, 2 Zr at 3.15–3.21 Å
Mg ×4; neighbours 12 Mg at 3.05–3.29 Å
Mg ×8; neighbours 10 Mg at 3.00–3.30 Å, 1 Fe at 3.01 Å, 1 Zr at 3.06 Å
Mg ×4; neighbours 1 Zr at 3.06 Å, 11 Mg at 3.09–3.21 Å
Mg ×4; neighbours 1 Fe at 2.91 Å, 11 Mg at 3.04–3.30 Å
Zr ×2; neighbours 10 Mg at 3.06–3.21 Å, 2 Fe at 3.09 Å
Fe ×2; neighbours 10 Mg at 2.91–3.31 Å, 2 Zr at 3.09 Å
Volume 345.7 Å³ per formula unit, formation energy 1.32 eV per formula unit

CePd2In
Space group P6_3/mmc (No. 194), 8 atoms in the conventional cell
Cell: a = 4.585 Å, c = 9.037 Å
Ce ×2; neighbours 8 Pd at 3.01–3.05 Å, 6 In at 3.48 Å, 6 Ce at 4.58 Å
In ×2; neighbours 6 Pd at 2.75 Å, 6 Ce at 3.48 Å
Pd ×4; neighbours 3 In at 2.75 Å, 4 Ce at 3.01–3.05 Å, 4 Pd at 3.03 Å
Volume 82.3 Å³ per formula unit, formation energy -3.55 eV per formula unit
Same arrangement of atoms: YPt2In, MgLaCu2, DyPt2In, HfNi2Sb

CdH4C4O6
Space group R-3 (No. 148), 135 atoms in the conventional cell
Cell: a = 11.843 Å, c = 14.800 Å
Cd ×9; neighbours 6 O at 2.22–2.32 Å
H ×18; neighbours 1 O at 0.98 Å
H ×18; neighbours 1 O at 0.98 Å
C ×18; neighbours 1 O at 1.25 Å, 2 C at 1.46 Å
C ×18; neighbours 1 O at 1.25 Å, 2 C at 1.46 Å
O ×18; neighbours 1 C at 1.25 Å, 1 Cd at 2.32 Å
O ×18; neighbours 1 C at 1.25 Å, 1 Cd at 2.29 Å
O ×18; neighbours 2 H at 0.98 Å, 1 Cd at 2.22 Å
Volume 199.7 Å³ per formula unit, formation energy -13.42 eV per formula unit

CrN2
Space group C2/m (No. 12), 18 atoms in the conventional cell
Cell: a = 7.651 Å, b = 2.788 Å, c = 7.365 Å, β = 93.72 °
Cr ×4; neighbours 7 N at 1.91–2.07 Å
Cr ×2; neighbours 6 N at 2.01–2.03 Å
N ×4; neighbours 1 N at 1.34 Å, 4 Cr at 2.03–2.07 Å
N ×4; neighbours 1 N at 1.30 Å, 3 Cr at 1.91–2.07 Å
N ×4; neighbours 1 N at 1.34 Å, 3 Cr at 2.01 Å
Volume 26.1 Å³ per formula unit, formation energy 0.35 eV per formula unit